Crystal structure (calculated, machine-learned potential, ±0.05 eV per atom)

Mg14TiC
Space group P1 (No. 1), 16 atoms in the conventional cell
Cell: a = 6.146 Å, b = 6.188 Å, c = 9.389 Å, α = 89.44 °, β = 89.55 °, γ = 75.55 °
Mg ×1 at 0.8185 0.8795 0.4112; neighbours 11 Mg at 3.01–3.35 Å
Mg ×1 at 0.3098 0.9669 0.3603; neighbours 11 Mg at 3.05–3.45 Å
Mg ×1 at 0.3611 0.4593 0.9054; neighbours 1 C at 2.24 Å, 10 Mg at 2.99–3.19 Å, 1 Ti at 3.64 Å
Mg ×1 at 0.3853 0.4489 0.3735; neighbours 10 Mg at 3.03–3.30 Å
Mg ×1 at 0.8790 0.3596 0.8991; neighbours 1 C at 2.22 Å, 8 Mg at 3.02–3.30 Å, 2 Ti at 3.04–3.21 Å
Mg ×1 at 0.8971 0.3679 0.3724; neighbours 10 Mg at 3.06–3.39 Å
Mg ×1 at 0.0959 0.5780 0.6371; neighbours 10 Mg at 2.99–3.23 Å, 1 Ti at 3.10 Å
Mg ×1 at 0.0805 0.7125 0.1445; neighbours 9 Mg at 2.98–3.39 Å, 1 Ti at 3.01 Å
Mg ×1 at 0.5718 0.6719 0.6503; neighbours 1 C at 2.27 Å, 1 Ti at 3.03 Å, 11 Mg at 3.07–3.51 Å
Mg ×1 at 0.6103 0.6633 0.1328; neighbours 1 C at 2.27 Å, 11 Mg at 2.98–3.35 Å, 1 Ti at 3.09 Å
Mg ×1 at 0.5448 0.1749 0.6438; neighbours 10 Mg at 3.07–3.45 Å, 1 Ti at 3.12 Å
Mg ×1 at 0.6542 0.1419 0.1402; neighbours 10 Mg at 3.04–3.37 Å, 1 Ti at 3.05 Å
Mg ×1 at 0.0599 0.0787 0.6425; neighbours 10 Mg at 3.01–3.51 Å, 1 Ti at 3.13 Å
Mg ×1 at 0.3085 0.9636 0.9185; neighbours 1 C at 2.24 Å, 9 Mg at 3.01–3.37 Å, 2 Ti at 3.05–3.26 Å
Ti ×1 at 0.8173 0.8614 0.8771; neighbours 1 C at 1.96 Å, 12 Mg at 3.01–3.64 Å
C ×1 at 0.6061 0.6719 0.8912; neighbours 1 Ti at 1.96 Å, 5 Mg at 2.22–2.27 Å
Volume 345.7 Å³ per formula unit, formation energy 1.39 eV per formula unit